Crystal structures (computed, from a machine-learned potential, ±3 kJ/mol per atom)

### Al2FeP2O18
Space group P2_1/c (No. 14), 46 atoms in the conventional cell
Cell: a = 9.614 Å, b = 9.375 Å, c = 6.849 Å, β = 95.65 °
Al ×4 at 0.5014 0.7369 0.6752
Fe ×2 at 0.0000 0.0000 0.5000
P ×4 at 0.3237 0.4591 0.5582
O ×4 at 0.3551 0.6185 0.5622
O ×4 at 0.3849 0.3833 0.7406
O ×4 at 0.3640 0.3893 0.3721
O ×4 at 0.1586 0.4673 0.5485
O ×4 at 0.4722 0.6754 0.9287
O ×4 at 0.3233 0.8551 0.7109
O ×4 at 0.0273 0.8727 0.6975
O ×4 at 0.1225 0.6150 0.8966
O ×4 at 0.8908 0.6500 0.9231
Volume 307.2 Å³ per formula unit, formation energy -1748 kJ/mol

---

### AlFe3S6O42
Space group P1 (No. 1), 104 atoms in the conventional cell
Cell: a = 9.846 Å, b = 10.036 Å, c = 16.754 Å, α = 87.43 °, β = 87.08 °, γ = 69.69 °
Al: neighbours 4 to 5 O at 1.73–1.94 Å
Fe: neighbours 6 O at 1.70–2.15 Å
S: neighbours 4 O at 1.41–1.73 Å
O: neighbours 0 to 1 S at 1.41–1.73 Å, 0 to 1 Fe at 1.70–2.15 Å, 0 to 2 O at 1.20–1.47 Å, 0 to 1 Al at 1.73–1.94 Å
Volume 775.0 Å³ per formula unit, formation energy -3444 kJ/mol

---

### Al2FeSiO5
Space group P-1 (No. 2), 72 atoms in the conventional cell
Cell: a = 5.120 Å, b = 13.195 Å, c = 14.248 Å, α = 92.79 °, β = 90.67 °, γ = 90.65 °
Al ×2 at 0.1389 0.6467 0.1334
Al ×2 at 0.1467 0.8561 0.3657
Al ×2 at 0.3677 0.3117 0.8257
Al ×2 at 0.3632 0.1845 0.6760
Al ×2 at 0.0618 0.1562 0.2438
Al ×2 at 0.0373 0.3464 0.2654
Al ×2 at 0.5599 0.2792 0.3709
Al ×2 at 0.5818 0.2181 0.1296
Fe ×2 at 0.8135 0.6813 0.9356
Fe ×2 at 0.8135 0.8303 0.5628
Fe ×2 at 0.5361 0.5711 0.8274
Fe ×2 at 0.5379 0.9251 0.6682
Si ×2 at 0.9052 0.9453 0.1775
Si ×2 at 0.8990 0.5592 0.3211
Si ×2 at 0.6153 0.3651 0.5751
Si ×2 at 0.6185 0.1319 0.9259
O ×2 at 0.8536 0.6703 0.0695
O ×2 at 0.8632 0.8322 0.4286
O ×2 at 0.5843 0.4257 0.8428
O ×2 at 0.5735 0.0724 0.6587
O ×2 at 0.8485 0.0561 0.2241
O ×2 at 0.8347 0.4483 0.2726
O ×2 at 0.6258 0.3635 0.4645
O ×2 at 0.6461 0.1348 0.0363
O ×2 at 0.9436 0.8723 0.2654
O ×2 at 0.9406 0.6316 0.2333
O ×2 at 0.6539 0.2502 0.6120
O ×2 at 0.6571 0.2478 0.8899
O ×2 at 0.0666 0.7422 0.8347
O ×2 at 0.0925 0.7550 0.6635
O ×2 at 0.6315 0.6496 0.7092
O ×2 at 0.6116 0.8486 0.7898
O ×2 at 0.1713 0.9450 0.1198
O ×2 at 0.1651 0.5572 0.3806
O ×2 at 0.3349 0.4008 0.6148
O ×2 at 0.3307 0.0969 0.8885
Volume 120.2 Å³ per formula unit, formation energy -2152 kJ/mol

---

### Tb2AlFeO6
Space group P2_1/c (No. 14), 20 atoms in the conventional cell
Cell: a = 5.252 Å, b = 5.466 Å, c = 9.155 Å, β = 125.02 °
Tb ×4 at 0.7358 0.5599 0.2501
Al ×2 at 0.5000 0.5000 0.5000
Fe ×2 at 0.0000 0.5000 0.0000
O ×4 at 0.8376 0.9707 0.2425
O ×4 at 0.2554 0.8060 0.0486
O ×4 at 0.3592 0.2079 0.5508
Volume 107.6 Å³ per formula unit, formation energy -3166 kJ/mol

---

### AlFeTiO5
Space group Cmc2_1 (No. 36), 32 atoms in the conventional cell
Cell: a = 3.689 Å, b = 9.605 Å, c = 9.624 Å
Ti ×4 at 0.0000 0.3682 0.9354
Al ×4 at 0.5000 0.1900 0.7491
Fe ×4 at 0.5000 0.1383 0.0705
O ×4 at 0.5000 0.3057 0.5799
O ×4 at 0.0000 0.1866 0.4151
O ×4 at 0.5000 0.0538 0.6159
O ×4 at 0.0000 0.4527 0.3791
O ×4 at 0.0000 0.2451 0.7549
Volume 85.2 Å³ per formula unit, formation energy -2167 kJ/mol

---

### AlFeW2O8
Space group P2/c (No. 13), 24 atoms in the conventional cell
Cell: a = 4.963 Å, b = 5.481 Å, c = 10.234 Å, β = 117.38 °
Al ×2 at 0.0000 0.6482 0.2500
Fe ×2 at 0.5000 0.3428 0.2500
W ×4 at 0.7331 0.1613 0.9922
O ×4 at 0.2524 0.3826 0.3710
O ×4 at 0.8145 0.8814 0.8952
O ×4 at 0.7889 0.6331 0.3620
O ×4 at 0.2960 0.8728 0.3775
Volume 123.6 Å³ per formula unit, formation energy -2654 kJ/mol


Crystal structures (±6 kJ/mol per atom)

### PaFe2Al
Space group Fm-3m (No. 225), 16 atoms in the conventional cell
Cell: a = 6.282 Å
Pa ×4 at 0.0000 0.5000 0.0000; neighbours 8 Fe at 2.72 Å, 6 Al at 3.14 Å, 12 Pa at 4.44 Å
Al ×4 at 0.5000 0.0000 0.5000; neighbours 8 Fe at 2.72 Å, 6 Pa at 3.14 Å
Fe ×8 at 0.7500 0.7500 0.7500; neighbours 4 Pa at 2.72 Å, 4 Al at 2.72 Å, 6 Fe at 3.14 Å
Volume 62.0 Å³ per formula unit, formation energy -76 kJ/mol
Same arrangement of atoms: SmAg2Cd, HoErRu2, MgPmRh2, LiHfRh2

### PrFe6Al6
Space group Immm (No. 71), 26 atoms in the conventional cell
Cell: a = 5.004 Å, b = 8.629 Å, c = 8.705 Å
Pr ×2 at 0.0000 0.5000 0.5000; neighbours 8 Al at 2.93–3.04 Å, 12 Fe at 3.25–3.31 Å, 2 Pr at 5.00 Å
Al ×4 at 0.5000 0.0000 0.3481; neighbours 6 Fe at 2.60–2.64 Å, 3 Al at 2.64–2.82 Å, 1 Pr at 3.03 Å
Al ×4 at 0.0000 0.1601 0.5000; neighbours 6 Fe at 2.63–2.65 Å, 3 Al at 2.76–2.96 Å, 1 Pr at 2.93 Å
Al ×4 at 0.0000 0.0000 0.8013; neighbours 6 Fe at 2.53–2.70 Å, 4 Al at 2.82–2.96 Å, 2 Pr at 3.04 Å
Fe ×8 at 0.2500 0.2500 0.2500; neighbours 4 Fe at 2.50 Å, 6 Al at 2.53–2.64 Å, 2 Pr at 3.31 Å
Fe ×4 at 0.5000 0.7404 0.5000; neighbours 4 Fe at 2.51 Å, 6 Al at 2.60–2.70 Å, 2 Pr at 3.25 Å
Volume 187.9 Å³ per formula unit, formation energy -389 kJ/mol

### PrFe4Al8
Space group I4/mmm (No. 139), 26 atoms in the conventional cell
Cell: a = 8.785 Å, c = 5.033 Å
Pr ×2 at 0.5000 0.5000 0.5000; neighbours 12 Al at 3.01–3.20 Å, 8 Fe at 3.35 Å, 2 Pr at 5.03 Å
Al ×8 at 0.2244 0.0000 0.5000; neighbours 4 Fe at 2.54 Å, 6 Al at 2.72–2.79 Å, 2 Pr at 3.20 Å
Al ×8 at 0.3430 0.0000 0.0000; neighbours 4 Fe at 2.66 Å, 5 Al at 2.72–2.79 Å, 1 Pr at 3.01 Å
Fe ×8 at 0.2500 0.2500 0.2500; neighbours 2 Fe at 2.52 Å, 8 Al at 2.54–2.66 Å, 2 Pr at 3.35 Å
Volume 194.2 Å³ per formula unit, formation energy -475 kJ/mol
Same arrangement of atoms: CeFe4Al8, LaCr4Al8, CeCr4Al8, ThFe4Al8